# Crystal structures (computed, ±0.03 eV/atom)

Cu4O3
Space group P4/mmm (No. 123), 7 atoms in the conventional cell
Cell: a = 2.845 Å, c = 8.985 Å
Cu ×2; neighbours 5 O at 2.02–2.46 Å
Cu ×1; neighbours 2 O at 1.88 Å
Cu ×1; neighbours 4 O at 2.01 Å
O ×2; neighbours 5 Cu at 1.88–2.02 Å
O ×1; neighbours 6 Cu at 2.01–2.46 Å
Volume 72.7 Å³ per formula unit, formation energy -0.602 eV/atom

Ca6AlCr3Si6O24
Space group C2/c (No. 15), 160 atoms in the conventional cell
Cell: a = 16.825 Å, b = 11.921 Å, c = 11.920 Å, β = 134.88 °
Ca ×4; neighbours 8 O at 2.33–2.50 Å
Ca ×4; neighbours 8 O at 2.34–2.49 Å
Ca ×8; neighbours 8 O at 2.33–2.49 Å
Ca ×8; neighbours 8 O at 2.33–2.50 Å
Al ×4; neighbours 6 O at 1.92 Å
Cr ×4; neighbours 6 O at 1.98 Å
Cr ×4; neighbours 6 O at 1.98 Å
Cr ×4; neighbours 6 O at 1.98 Å
Si ×4; neighbours 4 O at 1.64 Å
Si ×4; neighbours 4 O at 1.64 Å
Si ×8; neighbours 4 O at 1.64 Å
Si ×8; neighbours 4 O at 1.64 Å
O ×8; neighbours 1 Si at 1.64 Å, 1 Al at 1.93 Å, 2 Ca at 2.33–2.50 Å
O ×8; neighbours 1 Si at 1.64 Å, 1 Cr at 1.98 Å, 2 Ca at 2.34–2.47 Å
O ×8; neighbours 1 Si at 1.64 Å, 1 Al at 1.92 Å, 2 Ca at 2.34–2.50 Å
O ×8; neighbours 1 Si at 1.64 Å, 1 Cr at 1.99 Å, 2 Ca at 2.33–2.47 Å
O ×8; neighbours 1 Si at 1.64 Å, 1 Cr at 1.99 Å, 2 Ca at 2.33–2.49 Å
O ×8; neighbours 1 Si at 1.64 Å, 1 Al at 1.92 Å, 2 Ca at 2.34–2.48 Å
O ×8; neighbours 1 Si at 1.64 Å, 1 Cr at 1.99 Å, 2 Ca at 2.34–2.47 Å
O ×8; neighbours 1 Si at 1.64 Å, 1 Cr at 1.98 Å, 2 Ca at 2.34–2.50 Å
O ×8; neighbours 1 Si at 1.64 Å, 1 Cr at 1.99 Å, 2 Ca at 2.33–2.47 Å
O ×8; neighbours 1 Si at 1.64 Å, 1 Cr at 1.98 Å, 2 Ca at 2.34–2.49 Å
O ×8; neighbours 1 Si at 1.64 Å, 1 Cr at 1.99 Å, 2 Ca at 2.33–2.47 Å
O ×8; neighbours 1 Si at 1.64 Å, 1 Cr at 1.98 Å, 2 Ca at 2.35–2.49 Å
Volume 423.6 Å³ per formula unit, formation energy -3.252 eV/atom

LiHf8N8O4
Space group P1 (No. 1), 21 atoms in the conventional cell
Cell: a = 5.382 Å, b = 5.426 Å, c = 10.469 Å, α = 75.98 °, β = 75.27 °, γ = 60.51 °
Li ×1; neighbours 4 N at 2.07–2.24 Å, 2 O at 2.26–2.30 Å
Hf ×1; neighbours 4 N at 2.11–2.26 Å, 2 O at 2.13–2.14 Å
Hf ×1; neighbours 4 N at 2.05–2.24 Å, 2 O at 2.18–2.51 Å
Hf ×1; neighbours 4 N at 2.03–2.26 Å, 2 O at 2.14–2.51 Å
Hf ×1; neighbours 4 N at 2.05–2.31 Å, 2 O at 2.16–2.39 Å
Hf ×1; neighbours 4 N at 2.10–2.36 Å, 2 O at 2.10–2.28 Å
Hf ×1; neighbours 4 N at 2.05–2.29 Å, 2 O at 2.17–2.44 Å
Hf ×1; neighbours 2 O at 2.06–2.31 Å, 4 N at 2.09–2.30 Å
Hf ×1; neighbours 4 N at 2.11–2.24 Å, 2 O at 2.14–2.17 Å
N ×1; neighbours 1 Li at 2.07 Å, 4 Hf at 2.10–2.31 Å
N ×1; neighbours 4 Hf at 2.05–2.22 Å
N ×1; neighbours 4 Hf at 2.05–2.36 Å, 1 Li at 2.16 Å
N ×1; neighbours 4 Hf at 2.15–2.29 Å, 1 Li at 2.24 Å
N ×1; neighbours 4 Hf at 2.03–2.28 Å
N ×1; neighbours 4 Hf at 2.09–2.26 Å
N ×1; neighbours 1 Li at 2.11 Å, 4 Hf at 2.14–2.25 Å
N ×1; neighbours 4 Hf at 2.05–2.30 Å
O ×1; neighbours 4 Hf at 2.06–2.51 Å
O ×1; neighbours 4 Hf at 2.10–2.44 Å, 1 Li at 2.26 Å
O ×1; neighbours 4 Hf at 2.14–2.31 Å
O ×1; neighbours 4 Hf at 2.14–2.51 Å, 1 Li at 2.30 Å
Volume 254.8 Å³ per formula unit, formation energy -2.168 eV/atom

Ag4Sn3S8
Space group P4_132 (No. 213), 60 atoms in the conventional cell
Cell: a = 10.723 Å
Ag ×4; neighbours 6 S at 2.82 Å
Ag ×12; neighbours 6 S at 2.58–2.87 Å
Sn ×12; neighbours 6 S at 2.53–2.60 Å
S ×24; neighbours 2 Sn at 2.53 Å, 3 Ag at 2.58–2.82 Å
S ×8; neighbours 3 Sn at 2.60 Å, 3 Ag at 2.87 Å
Volume 308.2 Å³ per formula unit, formation energy -0.372 eV/atom

* * *

# Crystal structures (±0.05 eV/atom)

### C3N
Space group P2_1 (No. 4), 16 atoms in the conventional cell
Cell: a = 3.688 Å, b = 6.656 Å, c = 6.468 Å, β = 90.22 °
C ×2 at 0.2872 0.7300 0.8175
C ×2 at 0.1753 0.2474 0.6817
C ×2 at 0.5977 0.7212 0.7072
C ×2 at 0.5056 0.2234 0.7934
C ×2 at 0.7987 0.7449 0.5261
C ×2 at 0.6964 0.2268 0.9636
N ×2 at 0.9635 0.7781 0.7185
N ×2 at 0.8685 0.3281 0.7866
Volume 39.7 Å³ per formula unit, formation energy 1.120 eV/atom

### SrMoO2
Space group I-4m2 (No. 119), 32 atoms in the conventional cell
Cell: a = 6.174 Å, c = 12.293 Å
Sr ×8 at 0.5000 0.2581 0.3697
Mo ×8 at 0.0000 0.7853 0.4182
O ×8 at 0.2026 0.5000 0.4283
O ×8 at 0.0000 0.2073 0.6673
Volume 58.6 Å³ per formula unit, formation energy -1.950 eV/atom
Same arrangement of atoms: LaWO2, LaMoO2, SrReO2, SrWO2

### Cd2TeSe
Space group R3m (No. 160), 12 atoms in the conventional cell
Cell: a = 4.430 Å, c = 21.724 Å
Cd ×3 at 0.6667 0.3333 0.3280
Cd ×3 at 0.3333 0.6667 0.1718
Te ×3 at 0.3333 0.6667 0.0429
Se ×3 at 0.6667 0.3333 0.2073
Volume 123.1 Å³ per formula unit, formation energy -0.623 eV/atom
Same arrangement of atoms: Mg2TeSe, ZnHgS2, Ga2BiAs, InGaAs2

### Zr2Cu
Space group I4/mmm (No. 139), 6 atoms in the conventional cell
Cell: a = 3.213 Å, c = 11.126 Å
Zr ×4 at 0.0000 0.0000 0.3457
Cu ×2 at 0.0000 0.0000 0.0000
Volume 57.4 Å³ per formula unit, formation energy -0.126 eV/atom
Same arrangement of atoms: Hf2Au, Zr2Au

### Fe2O3
Space group P1 (No. 1), 80 atoms in the conventional cell
Cell: a = 9.731 Å, b = 9.896 Å, c = 10.260 Å, α = 96.08 °, β = 98.85 °, γ = 92.61 °
Fe: neighbours 4 to 6 O at 1.75–2.49 Å
O: neighbours 2 to 4 Fe at 1.75–2.49 Å
Volume 60.6 Å³ per formula unit, formation energy -1.491 eV/atom

### MgTbSn
Space group I4/mmm (No. 139), 12 atoms in the conventional cell
Cell: a = 4.364 Å, c = 15.804 Å
Tb ×4 at 0.0000 0.0000 0.6666
Mg ×4 at 0.5000 0.0000 0.0000
Sn ×4 at 0.0000 0.0000 0.8650
Volume 75.3 Å³ per formula unit, formation energy -0.684 eV/atom
Same arrangement of atoms: MgTmSn, MgDySn, MgNdSn, MgHoSn